Crystal structures of Li3Cu2Fe4V6O24 (calculated, machine-learned potential, ±30 kJ/mol)

A) P1, 465.5 Å³ per formula unit, relative energy 22.7 kJ/mol
   Li: 4 to 5 O at 1.92–2.23 Å
   V: 4 to 5 O at 1.65–2.63 Å
   Fe: 6 O at 1.91–2.19 Å
   Cu: 4 O at 1.89–1.97 Å
   O: 1 to 2 V at 1.65–2.63 Å, 0 to 2 Fe at 1.91–2.19 Å, 0 to 3 Li at 1.92–2.23 Å, 0 to 1 Cu at 1.89–1.97 Å

B) P1, 467.1 Å³ per formula unit, relative energy 0.0 kJ/mol
   Li: 4 to 5 O at 1.88–2.47 Å
   V: 4 to 5 O at 1.64–2.72 Å
   Fe: 6 O at 1.92–2.08 Å
   Cu: 4 O at 1.90–2.42 Å
   O: 1 to 2 V at 1.64–2.72 Å, 0 to 2 Fe at 1.92–2.08 Å, 0 to 2 Li at 1.88–2.47 Å, 0 to 1 Cu at 1.90–2.42 Å


Crystal structures of Li3Cu2O4 (±6 kJ/mol)

1) C2, 94.7 Å³ per formula unit, energy above the lowest 11.6 kJ/mol
   Li: 4 O at 1.93–1.98 Å
   Li: 4 O at 1.96–2.00 Å
   Li: 4 O at 1.85–1.95 Å
   Cu: 4 O at 1.82 Å
   Cu: 4 O at 1.93 Å
   O: 2 Cu at 1.82–1.93 Å, 3 Li at 1.95–2.00 Å
   O: 2 Cu at 1.83–1.93 Å, 3 Li at 1.85–1.96 Å
2) C2/m, 85.5 Å³ per formula unit, energy above the lowest 0.0 kJ/mol
   Li: 4 O at 1.88–1.94 Å
   Li: 6 O at 2.07–2.44 Å
   Cu: 4 O at 1.88 Å
   O: 2 Cu at 1.89 Å, 4 Li at 1.93–2.44 Å
   O: 3 Li at 1.88–2.07 Å, 2 Cu at 1.88 Å


Crystal structures of Li3Cu2S3O12 (±3 kcal/mol)

A) P2_1/c, 233.9 Å³ per formula unit, energy above the lowest 0.0 kcal/mol
   Li: 4 to 5 O at 1.90–2.21 Å
   Cu: 3 to 5 O at 1.92–2.25 Å
   S: 4 O at 1.44–1.51 Å
   O: 1 S at 1.44–1.51 Å, 0 to 1 Cu at 1.92–2.25 Å, 0 to 2 Li at 1.90–2.21 Å
B) P-1, 234.4 Å³ per formula unit, energy above the lowest 2.4 kcal/mol
   Li: 4 O at 1.88–2.05 Å
   Cu: 5 to 6 O at 1.94–2.46 Å
   S: 4 O at 1.43–1.51 Å
   O: 1 S at 1.43–1.51 Å, 0 to 2 Li at 1.88–2.05 Å, 0 to 1 Cu at 1.94–2.46 Å
C) P2_1/c, 223.7 Å³ per formula unit, energy above the lowest 0.1 kcal/mol
   Li: 4 to 5 O at 1.85–2.26 Å
   Cu: 4 to 6 O at 1.91–2.31 Å
   S: 4 O at 1.43–1.50 Å
   O: 1 S at 1.43–1.50 Å, 0 to 2 Li at 1.85–2.26 Å, 0 to 1 Cu at 1.91–2.31 Å